## Relaxed crystal structures (computed, ±5 kJ/mol per atom)

KBiO2
Space group C2/c (No. 15), 16 atoms in the conventional cell
Cell: a = 7.773 Å, b = 7.819 Å, c = 5.935 Å, β = 124.84 °
K ×4 at 0.5000 0.6302 0.2500; neighbours 6 O at 2.69–2.85 Å
Bi ×4 at 0.5000 0.8930 0.7500; neighbours 4 O at 2.07–2.33 Å
O ×8 at 0.6904 0.0653 0.7236; neighbours 2 Bi at 2.07–2.33 Å, 3 K at 2.69–2.85 Å
Volume 74.0 Å³ per formula unit, formation energy -567 kJ/mol

KAl11O17
Space group P6_3/mmc (No. 194), 58 atoms in the conventional cell
Cell: a = 5.576 Å, c = 22.659 Å
K ×2 at 0.3333 0.6667 0.7500; neighbours 9 O at 2.87–3.22 Å
Al ×12 at 0.1673 0.8327 0.6058; neighbours 6 O at 1.80–2.02 Å
Al ×4 at 0.3333 0.6667 0.0249; neighbours 4 O at 1.79 Å
Al ×4 at 0.3333 0.6667 0.1752; neighbours 4 O at 1.69–1.77 Å
Al ×2 at 0.0000 0.0000 0.0000; neighbours 6 O at 1.88 Å
O ×12 at 0.1568 0.8432 0.0494; neighbours 4 Al at 1.79–2.02 Å
O ×12 at 0.0043 0.5022 0.8554; neighbours 3 Al at 1.77–1.82 Å, 1 K at 2.87 Å
O ×2 at 0.3333 0.6667 0.2500; neighbours 2 Al at 1.69 Å, 3 K at 3.22 Å
O ×4 at 0.0000 0.0000 0.6406; neighbours 3 Al at 1.80 Å
O ×4 at 0.3333 0.6667 0.5549; neighbours 4 Al at 1.81–1.98 Å
Volume 305.1 Å³ per formula unit, formation energy -9574 kJ/mol
Same arrangement of atoms: RbAl11O17, KFe11O17

SmGe2
Space group I4_1/amd (No. 141), 12 atoms in the conventional cell, origin choice 2
Cell: a = 4.022 Å, c = 16.084 Å
Sm ×4 at 0.0000 0.2500 0.8750; neighbours 12 Ge at 3.12–3.40 Å, 8 Sm at 4.02–4.50 Å
Ge ×8 at 0.5000 0.2500 0.2047; neighbours 3 Ge at 2.48–2.56 Å, 6 Sm at 3.12–3.40 Å
Volume 65.1 Å³ per formula unit, formation energy -188 kJ/mol
Same arrangement of atoms: CeGe2, TbGe2, ErSi2, YSi2

Ge3O
Space group C2 (No. 5), 8 atoms in the conventional cell
Cell: a = 11.563 Å, b = 3.884 Å, c = 3.095 Å, β = 104.73 °
Ge ×4 at 0.7867 0.2093 0.7904; neighbours 5 Ge at 2.51–2.64 Å
Ge ×2 at 0.5000 0.9077 0.0000; neighbours 2 O at 1.86 Å, 2 Ge at 2.51 Å
O ×2 at 0.0000 0.6736 0.5000; neighbours 2 Ge at 1.86 Å
Volume 67.2 Å³ per formula unit, formation energy -126 kJ/mol

---

## Relaxed crystal structures (±0.07 eV/atom)

CaSn2N2
Space group R3m (No. 160), 15 atoms in the conventional cell
Cell: a = 3.321 Å, c = 28.073 Å
Ca ×3 at 0.6667 0.3333 0.2333
Sn ×3 at 0.3333 0.6667 0.1331
Sn ×3 at 0.6667 0.3333 0.0002
N ×3 at 0.3333 0.6667 0.9560
N ×3 at 0.0000 0.0000 0.1774
Volume 89.4 Å³ per formula unit, formation energy -0.313 eV/atom

---

ZnVH14O8F4
Space group P-1 (No. 2), 112 atoms in the conventional cell
Cell: a = 6.429 Å, b = 10.906 Å, c = 13.980 Å, α = 88.83 °, β = 87.91 °, γ = 80.31 °
V ×2 at 0.4932 0.2390 0.2662
V ×2 at 0.4881 0.7342 0.2419
Zn ×1 at 0.0000 0.0000 0.0000
Zn ×1 at 0.0000 0.5000 0.0000
Zn ×1 at 0.0000 0.5000 0.5000
Zn ×1 at 0.0000 0.0000 0.5000
H ×2 at 0.6028 0.0946 0.0673
H ×2 at 0.5981 0.1057 0.9556
H ×2 at 0.0413 0.8427 0.8521
H ×2 at 0.8007 0.8646 0.8812
H ×2 at 0.8180 0.8592 0.1306
H ×2 at 0.0461 0.8679 0.1669
H ×2 at 0.6700 0.6906 0.0438
H ×2 at 0.6129 0.6273 0.9504
H ×2 at 0.7564 0.3666 0.9129
H ×2 at 0.9236 0.2729 0.9635
H ×2 at 0.0489 0.4086 0.1809
H ×2 at 0.8021 0.3737 0.3777
H ×2 at 0.0425 0.3530 0.3466
H ×2 at 0.6006 0.6076 0.4537
H ×2 at 0.5964 0.5882 0.5654
H ×2 at 0.8158 0.3507 0.6227
H ×2 at 0.0413 0.3579 0.6634
H ×2 at 0.9338 0.0916 0.3168
H ×2 at 0.0897 0.2289 0.5317
H ×2 at 0.3755 0.8715 0.5458
H ×2 at 0.3363 0.8174 0.4463
H ×2 at 0.5389 0.9706 0.3030
H ×2 at 0.6880 0.8784 0.3649
H ×2 at 0.6881 0.3849 0.1322
H ×2 at 0.4871 0.4621 0.1762
H ×2 at 0.1061 0.9697 0.3144
H ×2 at 0.8851 0.5329 0.1850
H ×2 at 0.2534 0.1539 0.4601
O ×2 at 0.6845 0.0708 0.0083
O ×2 at 0.9410 0.8650 0.9055
O ×2 at 0.9599 0.8711 0.1105
O ×2 at 0.7128 0.6201 0.0020
O ×2 at 0.8390 0.3552 0.9702
O ×2 at 0.9402 0.4618 0.1445
O ×2 at 0.9439 0.3721 0.4011
O ×2 at 0.6853 0.5727 0.5069
O ×2 at 0.9596 0.3618 0.6054
O ×2 at 0.0246 0.0317 0.3563
O ×2 at 0.1755 0.1474 0.5205
O ×2 at 0.2903 0.8864 0.4895
O ×2 at 0.6251 0.8888 0.3023
O ×2 at 0.5416 0.3804 0.1498
O ×2 at 0.3875 0.6228 0.1972
O ×2 at 0.4552 0.1450 0.3542
F ×2 at 0.4444 0.1412 0.1600
F ×2 at 0.7898 0.1889 0.2424
F ×2 at 0.5571 0.3726 0.3425
F ×2 at 0.2132 0.3298 0.2549
F ×2 at 0.7757 0.6514 0.2540
F ×2 at 0.4299 0.6963 0.3759
F ×2 at 0.2379 0.8589 0.2457
F ×2 at 0.5753 0.8078 0.1232
Volume 241.4 Å³ per formula unit, formation energy -1.551 eV/atom

---

Li3Ga
Space group Fm-3m (No. 225), 16 atoms in the conventional cell
Cell: a = 6.341 Å
Li ×8 at 0.7500 0.2500 0.2500
Li ×4 at 0.0000 0.5000 0.5000
Ga ×4 at 0.5000 0.5000 0.5000
Volume 63.8 Å³ per formula unit, formation energy -0.191 eV/atom
Same arrangement of atoms: Sr3Mg, Na3Hg, Rb3Pm, Rb3Dy

---

CaNd2Te4
Space group I-42d (No. 122), 28 atoms in the conventional cell
Cell: a = 9.395 Å, c = 9.502 Å
Ca ×4 at 0.5000 0.5000 0.5000
Nd ×8 at 0.2500 0.6251 0.8750
Te ×16 at 0.1779 0.9254 0.6958
Volume 209.7 Å³ per formula unit, formation energy -1.743 eV/atom
Same arrangement of atoms: CaLa2Te4, CaCe2Te4, La2CeTe4

---

AlVO3
Space group Cm (No. 8), 80 atoms in the conventional cell
Cell: a = 25.261 Å, b = 5.738 Å, c = 5.735 Å, β = 102.67 °
Al ×2 at 0.0040 0.0000 0.0083
Al ×2 at 0.0401 0.5000 0.3008
Al ×2 at 0.0397 0.5000 0.7841
Al ×2 at 0.1612 0.5000 0.6575
Al ×2 at 0.2082 0.0000 0.4590
Al ×2 at 0.2541 0.5000 0.2575
Al ×2 at 0.3772 0.5000 0.1340
Al ×2 at 0.4150 0.0000 0.9266
V ×4 at 0.1259 0.7575 0.1256
V ×2 at 0.2074 0.0000 0.9577
V ×4 at 0.2904 0.2425 0.7937
V ×2 at 0.3775 0.5000 0.6215
V ×4 at 0.4592 0.2523 0.4635
O ×4 at 0.0354 0.7109 0.5378
O ×4 at 0.0421 0.7287 0.0453
O ×2 at 0.1192 0.5000 0.8741
O ×2 at 0.1187 0.5000 0.3624
O ×2 at 0.1291 0.0000 0.9035
O ×2 at 0.1352 0.0000 0.3570
O ×4 at 0.2103 0.2468 0.2190
O ×4 at 0.2053 0.7527 0.6971
O ×2 at 0.2855 0.0000 0.0134
O ×2 at 0.2811 0.0000 0.5614
O ×2 at 0.2942 0.5000 0.5536
O ×2 at 0.2972 0.5000 0.0456
O ×4 at 0.3746 0.7375 0.8894
O ×4 at 0.3819 0.2825 0.3741
O ×2 at 0.4573 0.5000 0.2005
O ×2 at 0.4608 0.5000 0.7150
O ×2 at 0.4608 0.0000 0.2125
O ×2 at 0.4599 0.0000 0.7231
Volume 50.7 Å³ per formula unit, formation energy -2.923 eV/atom

---

ZnPbO3
Space group R3c (No. 161), 30 atoms in the conventional cell
Cell: a = 5.398 Å, c = 14.213 Å
Zn ×6 at 0.0000 0.0000 0.4991
Pb ×6 at 0.3333 0.6667 0.4470
O ×18 at 0.3211 0.9582 0.5566
Volume 59.8 Å³ per formula unit, formation energy -1.285 eV/atom
Same arrangement of atoms: MnZrO3, CaSnS3, LuBiO3, YBiO3

---

TlBa2Ti2O7
Space group Cmm2 (No. 35), 24 atoms in the conventional cell
Cell: a = 3.979 Å, b = 22.096 Å, c = 3.974 Å
Ba ×4 at 0.0000 0.1155 0.5123
Ti ×4 at 0.5000 0.1996 0.9868
Tl ×2 at 0.5000 0.0000 0.0051
O ×2 at 0.0000 0.0000 0.2744
O ×4 at 0.0000 0.2083 0.0324
O ×4 at 0.5000 0.1957 0.5434
O ×4 at 0.5000 0.1129 0.0353
Volume 174.7 Å³ per formula unit, formation energy -2.791 eV/atom

---

NpH4ClO4
Space group I4_1/a (No. 88), 320 atoms in the conventional cell, origin choice 2
Cell: a = 21.630 Å, c = 8.892 Å
Np ×16 at 0.5081 0.8862 0.1434
Np ×16 at 0.6339 0.9777 0.8483
H ×16 at 0.6952 0.8700 0.6780
H ×16 at 0.6336 0.8439 0.7389
H ×16 at 0.5119 0.9761 0.6656
H ×16 at 0.5506 0.9283 0.5753
H ×16 at 0.6732 0.0841 0.0722
H ×16 at 0.6288 0.0365 0.1505
H ×16 at 0.4953 0.1125 0.2050
H ×16 at 0.5359 0.1692 0.1571
Cl ×16 at 0.5969 0.7584 0.8115
Cl ×16 at 0.7230 0.1708 0.0725
O ×16 at 0.6982 0.8007 0.0960
O ×16 at 0.5647 0.8227 0.1357
O ×16 at 0.6535 0.8821 0.7052
O ×16 at 0.7268 0.9305 0.9633
O ×16 at 0.5858 0.9342 0.9824
O ×16 at 0.5461 0.9472 0.6737
O ×16 at 0.6563 0.0426 0.0659
O ×16 at 0.5216 0.1287 0.1257
Volume 130.0 Å³ per formula unit, formation energy -1.830 eV/atom